# Relaxed crystal structures (computed, machine-learned potential, ±0.03 eV/atom)

LiCuP3O9
Space group Cc (No. 9), 56 atoms in the conventional cell
Cell: a = 11.157 Å, b = 6.457 Å, c = 9.532 Å, β = 92.56 °
Li ×4 at 0.8402 0.3834 0.5288
Cu ×4 at 0.1651 0.4961 0.9981
P ×4 at 0.0170 0.7571 0.2554
P ×4 at 0.1207 0.8273 0.7407
P ×4 at 0.3616 0.6215 0.2480
O ×4 at 0.9981 0.6516 0.1181
O ×4 at 0.0401 0.6281 0.3823
O ×4 at 0.1649 0.7482 0.8792
O ×4 at 0.1878 0.7668 0.6143
O ×4 at 0.8155 0.2109 0.3774
O ×4 at 0.2839 0.6307 0.1181
O ×4 at 0.6192 0.5721 0.7457
O ×4 at 0.9020 0.8916 0.2852
O ×4 at 0.9840 0.7713 0.7087
Volume 171.5 Å³ per formula unit, formation energy -2.241 eV/atom

---

Li2CuP4O12
Space group P2_1/c (No. 14), 76 atoms in the conventional cell
Cell: a = 9.188 Å, b = 9.265 Å, c = 13.351 Å, β = 132.94 °
Li ×4 at 0.9649 0.9847 0.8640
Li ×4 at 0.7872 0.0113 0.1943
Cu ×4 at 0.5554 0.0125 0.8020
P ×4 at 0.3114 0.2285 0.5320
P ×4 at 0.4279 0.2073 0.3734
P ×4 at 0.9007 0.2100 0.4219
P ×4 at 0.1393 0.8100 0.3832
O ×4 at 0.0440 0.6486 0.9436
O ×4 at 0.3279 0.1165 0.2490
O ×4 at 0.3202 0.1105 0.0396
O ×4 at 0.9608 0.0949 0.7364
O ×4 at 0.2559 0.8818 0.6966
O ×4 at 0.1230 0.8690 0.0799
O ×4 at 0.5583 0.8663 0.1385
O ×4 at 0.5375 0.8564 0.3430
O ×4 at 0.3642 0.8632 0.5040
O ×4 at 0.1382 0.8481 0.8688
O ×4 at 0.6927 0.8188 0.5843
O ×4 at 0.9007 0.8309 0.5414
Volume 208.0 Å³ per formula unit, formation energy -2.356 eV/atom

---

LiCuPO4
Space group P-1 (No. 2), 28 atoms in the conventional cell
Cell: a = 5.534 Å, b = 6.018 Å, c = 9.001 Å, α = 77.44 °, β = 83.03 °, γ = 76.95 °
Li ×2 at 0.6799 0.3446 0.9460
Li ×2 at 0.1247 0.4831 0.7422
Cu ×2 at 0.2773 0.9630 0.7636
Cu ×2 at 0.7562 0.1593 0.6134
P ×2 at 0.8121 0.8282 0.9289
P ×2 at 0.6805 0.7031 0.5540
O ×2 at 0.6308 0.6816 0.9094
O ×2 at 0.0845 0.7260 0.8718
O ×2 at 0.1788 0.1739 0.9011
O ×2 at 0.7334 0.0792 0.8395
O ×2 at 0.8469 0.8495 0.5924
O ×2 at 0.4016 0.7719 0.6100
O ×2 at 0.7959 0.4549 0.6253
O ×2 at 0.3260 0.2596 0.6208
Volume 71.1 Å³ per formula unit, formation energy -2.118 eV/atom

---

LiCuPO4
Space group P6_422 (No. 181), 84 atoms in the conventional cell
Cell: a = 10.563 Å, c = 10.742 Å
Li ×6 at 0.5000 0.5000 0.3591
Li ×3 at 0.5000 0.5000 0.6667
Li ×3 at 0.0000 0.0000 0.5000
Cu ×6 at 0.7637 0.7637 0.6667
Cu ×6 at 0.7615 0.5230 0.0000
P ×6 at 0.7488 0.7488 0.1667
P ×6 at 0.7453 0.4906 0.5000
O ×12 at 0.8735 0.7795 0.8084
O ×12 at 0.6839 0.6483 0.0540
O ×12 at 0.7120 0.5774 0.5945
O ×12 at 0.5991 0.4022 0.9010
Volume 86.5 Å³ per formula unit, formation energy -2.028 eV/atom
Same arrangement of atoms: LiCoPO4

---

Li4CuP2O8
Space group P-1 (No. 2), 15 atoms in the conventional cell
Cell: a = 4.609 Å, b = 5.661 Å, c = 5.794 Å, α = 95.34 °, β = 96.83 °, γ = 98.87 °
Li ×2 at 0.1825 0.2756 0.5891
Li ×2 at 0.2145 0.5137 0.1700
Cu ×1 at 0.0000 0.0000 0.0000
P ×2 at 0.3674 0.7796 0.7124
O ×2 at 0.2347 0.5883 0.8595
O ×2 at 0.2533 0.6990 0.4560
O ×2 at 0.2901 0.1988 0.2540
O ×2 at 0.2793 0.0255 0.7851
Volume 147.3 Å³ per formula unit, formation energy -2.399 eV/atom

---

LiCuPO4
Space group Pca2_1 (No. 29), 56 atoms in the conventional cell
Cell: a = 9.567 Å, b = 4.826 Å, c = 13.830 Å
Li ×4 at 0.5321 0.5479 0.7532
Li ×4 at 0.7184 0.0750 0.0018
Cu ×4 at 0.5268 0.4501 0.5012
Cu ×4 at 0.7268 0.0580 0.7516
P ×4 at 0.5342 0.9499 0.3762
P ×4 at 0.7136 0.5879 0.1275
O ×4 at 0.4807 0.3689 0.8771
O ×4 at 0.4651 0.0651 0.4677
O ×4 at 0.5337 0.9381 0.7836
O ×4 at 0.5535 0.5477 0.1274
O ×4 at 0.6888 0.0398 0.3766
O ×4 at 0.7285 0.4574 0.5347
O ×4 at 0.7707 0.4595 0.2207
O ×4 at 0.7538 0.8976 0.1264
Volume 79.8 Å³ per formula unit, formation energy -2.108 eV/atom

---

LiCuPO4
Space group Pbca (No. 61), 56 atoms in the conventional cell
Cell: a = 5.732 Å, b = 7.234 Å, c = 13.711 Å
Li ×8 at 0.7026 0.1907 0.7178
Cu ×8 at 0.8833 0.1646 0.0423
P ×8 at 0.3926 0.0373 0.1265
O ×8 at 0.3030 0.9695 0.5466
O ×8 at 0.7921 0.0732 0.2743
O ×8 at 0.9803 0.1492 0.6305
O ×8 at 0.5604 0.1942 0.0941
Volume 71.1 Å³ per formula unit, formation energy -2.127 eV/atom

---

LiCu5P2O8
Space group Pm (No. 6), 32 atoms in the conventional cell
Cell: a = 5.533 Å, b = 6.174 Å, c = 10.211 Å, β = 93.12 °
Li ×1 at 0.8579 0.0000 0.2386
Li ×1 at 0.1504 0.5000 0.5024
Cu ×1 at 0.7568 0.0000 0.7259
Cu ×2 at 0.6532 0.7832 0.4792
Cu ×2 at 0.6489 0.7201 0.9906
Cu ×2 at 0.3716 0.7352 0.2540
Cu ×2 at 0.3508 0.7622 0.7588
Cu ×1 at 0.2357 0.5000 0.9889
P ×1 at 0.1471 0.0000 0.0108
P ×1 at 0.1646 0.0000 0.5010
P ×1 at 0.8442 0.5000 0.2541
P ×1 at 0.8373 0.5000 0.7432
O ×1 at 0.1457 0.0000 0.6504
O ×1 at 0.9119 0.0000 0.4295
O ×1 at 0.1700 0.0000 0.1608
O ×1 at 0.8831 0.0000 0.9596
O ×2 at 0.2935 0.7910 0.4590
O ×2 at 0.2830 0.8023 0.9571
O ×2 at 0.7137 0.7067 0.1993
O ×2 at 0.6893 0.6986 0.6922
O ×1 at 0.8539 0.5000 0.8940
O ×1 at 0.0892 0.5000 0.6895
O ×1 at 0.8398 0.5000 0.4045
O ×1 at 0.1041 0.5000 0.2093
Volume 174.2 Å³ per formula unit, formation energy -1.618 eV/atom